Median bond lengths in relaxed crystals (computed, from a machine-learned potential)

| bond | neighbours | average length, median (Å) | average length, middle 80% (Å) | crystals | example |
| --- | --- | --- | --- | --- | --- |
| B–N | 2 | 1.34 | 1.33–1.35 | 48 | Sr2BN2I |
| B–N | 3 | 1.45 | 1.43–1.47 | 36 | W4BN9 |
| B–N | 4 | 1.62 | 1.53–1.64 | 13 | Ga3BN4 |